Mixtures of solids and their lowest-energy products at 0 K (calculated, from a machine-learned potential)

Zr3N4 + Ta3N5: no products of lower energy found
AlBr3 + Pm → Al + PmBr3   -71 ± 2 kcal/mol


Na2S + Al: no products of lower energy found
YCl3 + 3 Cs = Y + 3 CsCl   -314 ± 13 kJ/mol
PdI2 + Ba = Pd + BaI2   -533 ± 8 kJ/mol
TiF4 + Pd: no products of lower energy found
CCl3 + Ho = C + HoCl3   -857 ± 10 kJ/mol
HfTe2 + Sn: no products of lower energy found
Rh2O3 + HfO2: no products of lower energy found
2 Ce2S3 + 6 GeS = 3 Ge + Ce4Ge3S12   -94 ± 70 kJ/mol


NaCl + Bi: no products of lower energy found

HoI3 + 3 Li -> Ho + 3 LiI
Formation energies (kJ/mol): HoI3 -581; Li 0; Ho 0; LiI -272.
ΔE = 1×(0) + 3×(-272) − 1×(-581) − 3×(0) = -235 ± 13 kJ/mol

CF4 + ZrF4: no products of lower energy found

ZnO + Bi: no products of lower energy found

SbF5 + RuF4: no products of lower energy found

4 FeSe + 2 PbSe2 -> Fe + 3 FeSe2 + 2 PbSe
Formation energies (kJ/mol): FeSe -56.72; PbSe2 -93.47; Fe 0.00; FeSe2 -123.50; PbSe -97.86.
ΔE = 1×(0.00) + 3×(-123.50) + 2×(-97.86) − 4×(-56.72) − 2×(-93.47) ≈ -152 ± 50 kJ/mol

IrF4 + UF6: no products of lower energy found

Ho2Se3 + Lu2Se3: no products of lower energy found

Tm2O3 + As2O5 -> 2 TmAsO4
Formation energies (kJ/mol): Tm2O3 -1901; As2O5 -913; TmAsO4 -1586.
ΔE = 2×(-1586) − 1×(-1901) − 1×(-913) = -358 ± 19 kJ/mol

CrF3 + Xe: no products of lower energy found


SiS2 + 4 Li = Si + 2 Li2S   -6.91 ± 0.2 eV
Bi2S3 + 3 Pm2S3 = 2 Bi + 6 PmS2   -0.73 ± 0.7 eV
Pr2O3 + Ga: no products of lower energy found
EuO + CrO3 = EuCrO4   -3.16 ± 0.1 eV
Eu2O3 + Lu2O3: no products of lower energy found
UTe3 + HfTe2: no products of lower energy found
ZnCl2 + LaCl3: no products of lower energy found
TcI4 + CoI2: no products of lower energy found